## Crystal structures (calculated, ±1.5 kcal/mol per atom)

EuBi2
Space group I4_1/amd (No. 141), 24 atoms in the conventional cell
Cell: a = 4.678 Å, c = 34.349 Å
Eu ×8; neighbours 10 Bi at 3.38–3.68 Å, 6 Eu at 4.23–4.68 Å
Bi ×8; neighbours 2 Bi at 3.18 Å, 6 Eu at 3.38–3.68 Å
Bi ×8; neighbours 4 Bi at 3.31 Å, 4 Eu at 3.40–3.49 Å
Volume 93.9 Å³ per formula unit, formation energy -53 kcal/mol

---

Zn3Hg
Space group Cm (No. 8), 8 atoms in the conventional cell
Cell: a = 5.651 Å, b = 2.765 Å, c = 8.795 Å, β = 91.43 °
Zn ×2; neighbours 8 Zn at 2.62–2.77 Å
Zn ×2; neighbours 5 Zn at 2.63–2.76 Å, 2 Hg at 2.76 Å
Zn ×2; neighbours 5 Zn at 2.62–2.77 Å, 2 Hg at 2.76 Å
Hg ×2; neighbours 4 Zn at 2.76 Å, 6 Hg at 2.76–3.15 Å
Volume 68.7 Å³ per formula unit, formation energy 5 kcal/mol

---

NaSnHPO4F
Space group Pnma (No. 62), 36 atoms in the conventional cell
Cell: a = 4.792 Å, b = 5.188 Å, c = 18.508 Å
Na ×4; neighbours 4 F at 2.25–2.80 Å, 5 O at 2.36–2.63 Å
Sn ×4; neighbours 1 F at 2.02 Å, 4 O at 2.16–2.86 Å
P ×4; neighbours 4 O at 1.50–1.60 Å
H ×4; neighbours 1 O at 0.98 Å
O ×4; neighbours 1 P at 1.50 Å, 1 Na at 2.36 Å, 2 Sn at 2.86 Å
O ×8; neighbours 1 P at 1.53 Å, 1 Sn at 2.16 Å, 2 Na at 2.46–2.63 Å
O ×4; neighbours 1 H at 0.98 Å, 1 P at 1.60 Å
F ×4; neighbours 1 Sn at 2.02 Å, 4 Na at 2.25–2.80 Å
Volume 115.0 Å³ per formula unit, formation energy -457 kcal/mol

---

CdCo2N2
Space group Pna2_1 (No. 33), 20 atoms in the conventional cell
Cell: a = 14.232 Å, b = 5.357 Å, c = 2.856 Å
Cd ×4; neighbours 1 N at 2.46 Å, 2 Cd at 2.86 Å
Co ×4; neighbours 5 N at 1.85–2.08 Å
Co ×4; neighbours 5 N at 1.86–2.08 Å
N ×4; neighbours 5 Co at 1.85–2.04 Å
N ×4; neighbours 5 Co at 1.88–2.08 Å, 1 Cd at 2.46 Å
Volume 54.4 Å³ per formula unit, formation energy 46 kcal/mol

---

K3PuH6O8
Space group P2_1/c (No. 14), 36 atoms in the conventional cell
Cell: a = 7.750 Å, b = 8.317 Å, c = 7.652 Å, β = 119.52 °
K ×2; neighbours 8 O at 2.69–3.02 Å
K ×4; neighbours 9 O at 2.73–3.19 Å
Pu ×2; neighbours 6 O at 1.87–2.35 Å
H ×4; neighbours 1 O at 0.97 Å
H ×4; neighbours 1 O at 0.99 Å
H ×4; neighbours 1 O at 0.98 Å
O ×4; neighbours 1 H at 0.97 Å, 1 Pu at 2.35 Å, 2 K at 2.83–2.97 Å
O ×4; neighbours 1 Pu at 1.87 Å, 3 K at 2.69–2.79 Å
O ×4; neighbours 1 Pu at 1.89 Å, 3 K at 2.75–3.05 Å
O ×4; neighbours 2 H at 0.98 Å, 5 K at 2.75–3.19 Å
Volume 214.6 Å³ per formula unit, formation energy -722 kcal/mol

---

K4BaSi3O9
Space group Ama2 (No. 40), 68 atoms in the conventional cell
Cell: a = 11.082 Å, b = 8.075 Å, c = 11.914 Å
K ×4; neighbours 9 O at 2.85–3.26 Å
K ×4; neighbours 10 O at 2.71–3.48 Å
K ×4; neighbours 9 O at 2.61–3.45 Å
K ×4; neighbours 6 O at 2.70–2.77 Å
Ba ×4; neighbours 8 O at 2.52–3.13 Å
Si ×4; neighbours 4 O at 1.59–1.66 Å
Si ×8; neighbours 4 O at 1.60–1.66 Å
O ×8; neighbours 1 Si at 1.60 Å, 4 K at 2.61–3.26 Å, 1 Ba at 2.75 Å
O ×4; neighbours 2 Si at 1.66 Å, 4 K at 2.82–3.40 Å
O ×8; neighbours 2 Si at 1.66 Å, 3 K at 2.81–3.26 Å, 1 Ba at 3.13 Å
O ×8; neighbours 1 Si at 1.60 Å, 1 Ba at 2.66 Å, 4 K at 2.71–3.45 Å
O ×4; neighbours 1 Si at 1.60 Å, 4 K at 2.71–2.85 Å, 1 Ba at 2.86 Å
O ×4; neighbours 1 Si at 1.59 Å, 1 Ba at 2.52 Å, 4 K at 2.77–3.48 Å
Volume 266.5 Å³ per formula unit, formation energy -1126 kcal/mol